# Crystal structures (computed, ±0.05 eV/atom)

### Fe2N
Space group P-31m (No. 162), 9 atoms in the conventional cell
Cell: a = 4.744 Å, c = 4.362 Å
Fe ×6 at 0.0000 0.6691 0.7501; neighbours 3 N at 1.91 Å
N ×2 at 0.6667 0.3333 0.5000; neighbours 6 Fe at 1.93 Å
N ×1 at 0.0000 0.0000 0.0000; neighbours 6 Fe at 1.91 Å
Volume 28.3 Å³ per formula unit, formation energy 0.045 eV/atom
Same arrangement of atoms: Cr2N, Nb2N, Ta2N

### CaH3NO5
Space group Pbca (No. 61), 160 atoms in the conventional cell
Cell: a = 8.781 Å, b = 14.333 Å, c = 13.851 Å
Ca ×8 at 0.9901 0.4516 0.2739; neighbours 7 O at 2.29–2.53 Å
Ca ×8 at 0.9765 0.7039 0.2802; neighbours 7 O at 2.27–2.60 Å
H ×8 at 0.1080 0.3043 0.4052; neighbours 1 O at 0.97 Å
H ×8 at 0.2425 0.3251 0.3335; neighbours 1 O at 1.03 Å
H ×8 at 0.9284 0.3502 0.1004; neighbours 1 O at 0.96 Å
H ×8 at 0.9239 0.5811 0.1113; neighbours 1 O at 0.97 Å
H ×8 at 0.0958 0.5800 0.4182; neighbours 1 O at 0.97 Å
H ×8 at 0.2699 0.5779 0.3318; neighbours 1 O at 1.03 Å
N ×8 at 0.2362 0.4449 0.0900; neighbours 3 O at 1.22–1.28 Å
N ×8 at 0.2117 0.6975 0.0896; neighbours 3 O at 1.22–1.28 Å
O ×8 at 0.3653 0.4160 0.0653; neighbours 1 N at 1.25 Å, 1 Ca at 2.53 Å
O ×8 at 0.1287 0.4501 0.0346; neighbours 1 N at 1.22 Å
O ×8 at 0.2214 0.4703 0.1783; neighbours 1 N at 1.28 Å, 2 Ca at 2.44–2.46 Å
O ×8 at 0.3418 0.6971 0.0532; neighbours 1 N at 1.25 Å, 1 Ca at 2.60 Å
O ×8 at 0.0952 0.6849 0.0430; neighbours 1 N at 1.22 Å
O ×8 at 0.2041 0.7116 0.1808; neighbours 1 N at 1.28 Å, 2 Ca at 2.43–2.45 Å
O ×8 at 0.1263 0.3170 0.3375; neighbours 2 H at 0.97–1.03 Å, 2 Ca at 2.43–2.47 Å
O ×8 at 0.9134 0.3384 0.1682; neighbours 1 H at 0.96 Å, 2 Ca at 2.27 Å
O ×8 at 0.8860 0.5787 0.1768; neighbours 2 H at 0.97–1.03 Å, 2 Ca at 2.43 Å
O ×8 at 0.0974 0.5783 0.3485; neighbours 1 H at 0.97 Å, 2 Ca at 2.29 Å
Volume 109.0 Å³ per formula unit, formation energy -1.374 eV/atom

### PbPS3
Space group P2_1/c (No. 14), 20 atoms in the conventional cell
Cell: a = 6.602 Å, b = 7.402 Å, c = 11.234 Å, β = 124.23 °
P ×4 at 0.8724 0.3897 0.9344; neighbours 3 S at 2.02 Å, 1 P at 2.21 Å
Pb ×4 at 0.7847 0.8832 0.7486; neighbours 8 S at 2.98–3.16 Å
S ×4 at 0.2820 0.8047 0.4626; neighbours 1 P at 2.03 Å, 3 Pb at 3.10–3.16 Å
S ×4 at 0.9017 0.8038 0.0565; neighbours 1 P at 2.03 Å, 3 Pb at 3.01–3.15 Å
S ×4 at 0.6342 0.4955 0.7374; neighbours 1 P at 2.02 Å, 2 Pb at 2.98–3.02 Å
Volume 113.5 Å³ per formula unit, formation energy -0.472 eV/atom

### CaTiO3
Space group R-3 (No. 148), 30 atoms in the conventional cell
Cell: a = 5.266 Å, c = 14.973 Å
Ca ×6 at 0.6667 0.3333 0.6964; neighbours 6 O at 2.27–2.41 Å
Ti ×6 at 0.3333 0.6667 0.8166; neighbours 6 O at 1.88–2.09 Å
O ×18 at 0.0549 0.3229 0.7586; neighbours 2 Ti at 1.88–2.09 Å, 2 Ca at 2.27–2.41 Å
Volume 59.9 Å³ per formula unit, formation energy -3.402 eV/atom
Same arrangement of atoms: NaBiO3, AgBiO3, CaZrO3, MgMnO3

### MgCr2Sb2O8
Space group Cm (No. 8), 26 atoms in the conventional cell
Cell: a = 10.389 Å, b = 6.053 Å, c = 6.919 Å, β = 124.34 °
Mg ×2 at 0.4945 0.5000 0.9867; neighbours 6 O at 2.01–2.23 Å
Cr ×4 at 0.7543 0.7439 0.0070; neighbours 6 O at 1.91–2.07 Å
Sb ×2 at 0.0054 0.5000 0.0201; neighbours 6 O at 1.93–2.08 Å
Sb ×2 at 0.5157 0.0000 0.5665; neighbours 3 O at 2.03–2.08 Å
O ×2 at 0.2737 0.0000 0.8297; neighbours 1 Sb at 1.99 Å, 2 Cr at 2.00 Å
O ×4 at 0.9823 0.7488 0.1737; neighbours 1 Sb at 1.93 Å, 1 Cr at 1.96 Å, 1 Mg at 2.05 Å
O ×2 at 0.7277 0.5000 0.1575; neighbours 2 Cr at 1.91 Å, 1 Mg at 2.01 Å
O ×2 at 0.7491 0.0000 0.8080; neighbours 1 Sb at 2.03 Å, 2 Cr at 2.05 Å, 1 Mg at 2.11 Å
O ×4 at 0.5148 0.7803 0.7974; neighbours 1 Cr at 2.07 Å, 2 Sb at 2.08 Å, 1 Mg at 2.23 Å
O ×2 at 0.2314 0.5000 0.1752; neighbours 1 Sb at 1.96 Å, 2 Cr at 2.03 Å
Volume 179.6 Å³ per formula unit, formation energy -1.963 eV/atom

### NaPbP3O9
Space group P2_12_12_1 (No. 19), 56 atoms in the conventional cell
Cell: a = 5.615 Å, b = 10.840 Å, c = 12.073 Å
Na ×4 at 0.3961 0.9686 0.8656; neighbours 6 O at 2.29–2.53 Å
P ×4 at 0.0943 0.2920 0.6837; neighbours 4 O at 1.48–1.60 Å
P ×4 at 0.1122 0.9121 0.6280; neighbours 4 O at 1.49–1.61 Å
P ×4 at 0.1060 0.6461 0.6429; neighbours 4 O at 1.48–1.62 Å
Pb ×4 at 0.3979 0.6077 0.9124; neighbours 8 O at 2.52–3.04 Å
O ×4 at 0.0805 0.3997 0.7736; neighbours 2 P at 1.60 Å
O ×4 at 0.1736 0.7009 0.1256; neighbours 1 P at 1.48 Å, 1 Na at 2.41 Å, 2 Pb at 2.63–3.04 Å
O ×4 at 0.4964 0.0012 0.0473; neighbours 1 P at 1.49 Å, 1 Na at 2.29 Å, 1 Pb at 2.59 Å
O ×4 at 0.1247 0.7936 0.8866; neighbours 1 P at 1.49 Å, 1 Na at 2.45 Å, 2 Pb at 2.55–2.94 Å
O ×4 at 0.1111 0.7758 0.5784; neighbours 2 P at 1.59 Å
O ×4 at 0.9989 0.5530 0.5689; neighbours 1 P at 1.48 Å, 1 Na at 2.53 Å, 1 Pb at 2.63 Å
O ×4 at 0.3376 0.6230 0.6990; neighbours 1 P at 1.49 Å, 1 Na at 2.38 Å, 1 Pb at 2.60 Å
O ×4 at 0.0918 0.1736 0.7622; neighbours 2 P at 1.60–1.62 Å
O ×4 at 0.3482 0.9430 0.6761; neighbours 1 P at 1.49 Å, 1 Na at 2.32 Å, 1 Pb at 2.52 Å
Volume 183.7 Å³ per formula unit, formation energy -2.352 eV/atom

### UGeS
Space group P4/nmm (No. 129), 6 atoms in the conventional cell, origin choice 2
Cell: a = 4.152 Å, c = 7.279 Å
U ×2 at 0.7500 0.7500 0.7610; neighbours 4 S at 2.71 Å, 5 Ge at 2.88–3.08 Å
Ge ×2 at 0.2500 0.2500 0.6340; neighbours 5 U at 2.88–3.08 Å
S ×2 at 0.7500 0.2500 0.0000; neighbours 4 U at 2.71 Å
Volume 62.7 Å³ per formula unit, formation energy -0.697 eV/atom
Same arrangement of atoms: CeTeCl

### Sm2NiSi3
Space group P-6m2 (No. 187), 6 atoms in the conventional cell
Cell: a = 4.019 Å, c = 8.133 Å
Sm ×2 at 0.6667 0.3333 0.2432; neighbours 9 Si at 3.05–3.12 Å, 3 Ni at 3.05 Å, 8 Sm at 3.96–4.18 Å
Si ×1 at 0.0000 0.0000 0.5000; neighbours 3 Si at 2.32 Å, 6 Sm at 3.12 Å
Si ×1 at 0.3333 0.6667 0.0000; neighbours 3 Ni at 2.32 Å, 6 Sm at 3.05 Å
Si ×1 at 0.3333 0.6667 0.5000; neighbours 3 Si at 2.32 Å, 6 Sm at 3.12 Å
Ni ×1 at 0.0000 0.0000 0.0000; neighbours 3 Si at 2.32 Å, 6 Sm at 3.05 Å
Volume 113.8 Å³ per formula unit, formation energy -0.727 eV/atom
Same arrangement of atoms: Sr2AlGa3, Sm2FeSi3, Pr2CoSi3, Ce2CuSi3